Mg3A2Al18 in Fd-3m (No. 227): A = Ti, V, Cr and Mn (computed, machine-learned potential, ±0.05 eV per atom)

| compound | a (Å) | A–Al distance (Å) | formation energy (eV per formula unit) |
| --- | --- | --- | --- |
| Mg3Ti2Al18 | 14.691 | 2.60 | -3.95 |
| Mg3V2Al18 | 14.525 | 2.58 | -3.57 |
| Mg3Cr2Al18 | 14.433 | 2.56 | -2.45 |
| Mg3Mn2Al18 | 14.390 | 2.55 | -2.35 |


Mg6GAl in Amm2 (No. 38): G = Zr, Nb, Mo and Cd (±0.05 eV/atom)

| compound | a (Å) | b (Å) | c (Å) | volume per formula unit (Å³) | shortest distance from G (Å) | formation energy from the elements (eV/atom) |
| --- | --- | --- | --- | --- | --- | --- |
| Mg6ZrAl | 4.986 | 6.074 | 11.239 | 170.2 | 3.04 | 0.007 |
| Mg6NbAl | 4.939 | 5.956 | 10.960 | 161.2 | 2.97 | 0.114 |
| Mg6MoAl | 4.928 | 5.852 | 10.778 | 155.4 | 2.93 | 0.180 |
| Mg6CdAl | 5.023 | 6.363 | 10.654 | 170.2 | 3.08 | -0.003 |


Mg16Al12Q in R3m (No. 160): Q = Si, Ge and Sn (±1.2 kcal/mol per atom)

compound: Mg16Al12Si, Mg16Al12Ge, Mg16Al12Sn
a (Å): 14.686, 14.732, 14.799
c (Å): 9.142, 9.128, 9.168
volume per formula unit (Å³): 569.2, 571.9, 579.6
Q–Mg distance (Å): 2.74, 2.81, 3.04
energy of formation (kcal/mol): -3, -12, -16


Crystal structures of LiMg16Al12 (±4 kcal/mol)

1) R3m, 572.4 Å³ per formula unit, relative energy 0.0 kcal/mol; a = 14.814 Å, c = 9.036 Å
   Li: 4 Mg at 2.98–3.03 Å, 6 Al at 3.03 Å
   Mg: 5 to 12 Al at 2.88–3.23 Å, 0 to 1 Li at 2.98–3.03 Å, 3 to 7 Mg at 3.03–3.17 Å
   Al: 3 Al at 2.68–2.75 Å, 7 to 8 Mg at 2.88–3.23 Å, 0 to 1 Li at 3.03 Å
2) Cm, 571.5 Å³ per formula unit, relative energy 1.0 kcal/mol; a = 10.456 Å, b = 14.734 Å, c = 9.066 Å, β = 125.1 °
   Li: 3 Al at 2.83–2.91 Å, 7 Mg at 2.97–3.12 Å
   Mg: 5 to 12 Al at 2.86–3.21 Å, 4 to 8 Mg at 3.02–3.52 Å, 0 to 1 Li at 2.97–3.12 Å
   Al: 3 Al at 2.68–2.75 Å, 7 to 8 Mg at 2.86–3.21 Å, 0 to 1 Li at 2.83–2.91 Å
3) I-43m, 573.6 Å³ per formula unit, relative energy 0.7 kcal/mol; a = 10.469 Å
   Li: 4 Mg at 3.07 Å
   Mg: 5 to 6 Al at 2.88–3.14 Å, 3 to 7 Mg at 3.05–3.14 Å, 0 to 1 Li at 3.07 Å
   Al: 3 Al at 2.69–2.76 Å, 7 Mg at 2.88–3.14 Å